Relaxed crystal structures (computed, from a machine-learned potential, ±3 kJ/mol per atom)

### BaSrFeBiO6
Space group F-43m (No. 216), 40 atoms in the conventional cell
Cell: a = 8.135 Å
Ba ×4 at 0.0000 0.0000 0.0000; neighbours 12 O at 2.88 Å
Sr ×4 at 0.0000 0.0000 0.5000; neighbours 12 O at 2.88 Å
Fe ×4 at 0.7500 0.2500 0.7500; neighbours 6 O at 2.00 Å
Bi ×4 at 0.7500 0.7500 0.7500; neighbours 6 O at 2.06 Å
O ×24 at 0.0038 0.7500 0.7500; neighbours 1 Fe at 2.00 Å, 1 Bi at 2.06 Å, 2 Ba at 2.88 Å, 2 Sr at 2.88 Å
Volume 134.6 Å³ per formula unit, formation energy -2058 kJ/mol
Same arrangement of atoms: KCaEuWO6, CaEuYVO6, BaSrYbReO6, SrEuCrNbO6

### BaSr6Fe3Bi3O16
Space group P1 (No. 1), 29 atoms in the conventional cell
Cell: a = 3.761 Å, b = 3.801 Å, c = 30.692 Å, α = 92.07 °, β = 92.87 °, γ = 90.00 °
Ba ×1 at 0.5333 0.6082 0.1531; neighbours 6 O at 2.57–2.97 Å
Sr ×1 at 0.9933 0.0812 0.0620; neighbours 9 O at 2.53–2.78 Å
Sr ×1 at 0.9444 0.0472 0.9416; neighbours 9 O at 2.52–2.80 Å
Sr ×1 at 0.7008 0.6638 0.3367; neighbours 9 O at 2.53–2.81 Å
Sr ×1 at 0.3319 0.2583 0.6647; neighbours 9 O at 2.52–2.80 Å
Sr ×1 at 0.7469 0.6987 0.4558; neighbours 9 O at 2.48–2.75 Å
Sr ×1 at 0.2833 0.2248 0.5454; neighbours 9 O at 2.47–2.75 Å
Fe ×1 at 0.2250 0.1829 0.4019; neighbours 5 O at 1.91–1.93 Å
Fe ×1 at 0.8052 0.7404 0.5993; neighbours 5 O at 1.91–1.93 Å
Fe ×1 at 0.4710 0.5650 0.0066; neighbours 5 O at 1.91–1.93 Å
Bi ×1 at 0.4072 0.4638 0.8504; neighbours 3 O at 2.02–2.25 Å
Bi ×1 at 0.1174 0.1369 0.2460; neighbours 3 O at 2.03–2.26 Å
Bi ×1 at 0.8689 0.8417 0.7558; neighbours 3 O at 2.02–2.25 Å
O ×1 at 0.1866 0.1563 0.3122; neighbours 1 Bi at 2.03 Å, 4 Sr at 2.77–2.79 Å
O ×1 at 0.8422 0.7615 0.6903; neighbours 1 Bi at 2.02 Å, 4 Sr at 2.78–2.80 Å
O ×1 at 0.2211 0.6801 0.3920; neighbours 2 Fe at 1.92 Å, 4 Sr at 2.53–2.71 Å
O ×1 at 0.7204 0.1798 0.3911; neighbours 2 Fe at 1.91 Å, 4 Sr at 2.53–2.75 Å
O ×1 at 0.8094 0.2435 0.6096; neighbours 2 Fe at 1.93 Å, 4 Sr at 2.53–2.72 Å
O ×1 at 0.3097 0.7439 0.6104; neighbours 2 Fe at 1.91 Å, 4 Sr at 2.52–2.75 Å
O ×1 at 0.0205 0.1056 0.1445; neighbours 1 Sr at 2.53 Å, 4 Ba at 2.66–2.71 Å
O ×1 at 0.9082 0.1417 0.8530; neighbours 2 Bi at 2.25 Å, 1 Sr at 2.75 Å
O ×1 at 0.9665 0.5616 0.9957; neighbours 2 Fe at 1.91 Å, 4 Sr at 2.52–2.78 Å
O ×1 at 0.4669 0.0620 0.9964; neighbours 2 Fe at 1.93 Å, 4 Sr at 2.52–2.75 Å
O ×1 at 0.4966 0.5832 0.0690; neighbours 1 Fe at 1.91 Å, 1 Ba at 2.57 Å, 4 Sr at 2.68 Å
O ×1 at 0.4338 0.5434 0.9158; neighbours 1 Bi at 2.02 Å, 4 Sr at 2.78–2.80 Å
O ×1 at 0.7920 0.6370 0.2463; neighbours 2 Bi at 2.26 Å, 1 Sr at 2.81 Å, 1 Ba at 2.97 Å
O ×1 at 0.3677 0.1637 0.7530; neighbours 2 Bi at 2.25 Å, 1 Sr at 2.74 Å
O ×1 at 0.2504 0.2013 0.4647; neighbours 1 Fe at 1.93 Å, 5 Sr at 2.47–2.69 Å
O ×1 at 0.7796 0.7223 0.5366; neighbours 1 Fe at 1.92 Å, 5 Sr at 2.48–2.69 Å
Volume 438.0 Å³ per formula unit, formation energy -6410 kJ/mol

### BaFe3Bi3TiO12
Space group R3 (No. 146), 60 atoms in the conventional cell
Cell: a = 5.594 Å, c = 27.720 Å
Ba ×3 at 0.0000 0.0000 0.7403; neighbours 12 O at 2.69–3.05 Å
Ti ×3 at 0.3333 0.6667 0.7881; neighbours 6 O at 1.84–2.18 Å
Fe ×3 at 0.6667 0.3333 0.9478; neighbours 6 O at 1.95–2.08 Å
Fe ×3 at 0.6667 0.3333 0.6993; neighbours 6 O at 1.94–2.10 Å
Fe ×3 at 0.0000 0.0000 0.8636; neighbours 6 O at 1.98–2.07 Å
Bi ×3 at 0.3333 0.6667 0.9233; neighbours 6 O at 2.26–2.57 Å
Bi ×3 at 0.3333 0.6667 0.6741; neighbours 6 O at 2.20–2.64 Å
Bi ×3 at 0.6667 0.3333 0.8406; neighbours 6 O at 2.23–2.58 Å
O ×9 at 0.0213 0.5321 0.7317; neighbours 1 Fe at 1.94 Å, 1 Ti at 2.18 Å, 1 Bi at 2.20 Å, 2 Ba at 2.69–2.93 Å
O ×9 at 0.3517 0.2343 0.8979; neighbours 2 Fe at 1.98–2.08 Å, 2 Bi at 2.23–2.57 Å
O ×9 at 0.2196 0.8841 0.8185; neighbours 1 Ti at 1.84 Å, 1 Fe at 2.07 Å, 1 Bi at 2.58 Å, 1 Ba at 2.73 Å
O ×9 at 0.5384 0.5530 0.9822; neighbours 2 Fe at 1.95–2.10 Å, 2 Bi at 2.26–2.64 Å, 1 Ba at 3.05 Å
Volume 250.4 Å³ per formula unit, formation energy -3723 kJ/mol
Same arrangement of atoms: SrFe3Bi3TiO12

### Ba2Ga11BiO20
Space group Cm (No. 8), 68 atoms in the conventional cell
Cell: a = 15.612 Å, b = 11.694 Å, c = 5.103 Å, β = 107.93 °
Ba ×2 at 0.0006 0.0000 0.9990; neighbours 10 O at 2.62–3.61 Å
Ba ×2 at 0.7153 0.0000 0.7507; neighbours 11 O at 2.54–3.63 Å
Ga ×4 at 0.5004 0.8646 0.5014; neighbours 6 O at 1.94–2.17 Å
Ga ×4 at 0.3667 0.2133 0.8437; neighbours 4 O at 1.81–1.88 Å
Ga ×4 at 0.6370 0.2109 0.1581; neighbours 4 O at 1.81–1.87 Å
Ga ×4 at 0.1473 0.1376 0.6567; neighbours 4 O at 1.81–1.87 Å
Ga ×4 at 0.8549 0.1373 0.3442; neighbours 4 O at 1.81–1.86 Å
Ga ×2 at 0.4960 0.0000 0.0130; neighbours 6 O at 1.91–2.00 Å
Bi ×2 at 0.2891 0.0000 0.3628; neighbours 3 O at 2.09–2.18 Å
O ×4 at 0.2647 0.1319 0.6335; neighbours 2 Ga at 1.87 Å, 1 Bi at 2.18 Å
O ×4 at 0.7382 0.1328 0.3368; neighbours 2 Ga at 1.81 Å, 2 Ba at 2.73–3.29 Å
O ×2 at 0.5596 0.0000 0.3992; neighbours 3 Ga at 1.91–1.98 Å, 1 Ba at 2.54 Å
O ×2 at 0.4232 0.0000 0.6137; neighbours 3 Ga at 2.00–2.17 Å, 1 Bi at 2.09 Å
O ×4 at 0.6480 0.3518 0.0116; neighbours 2 Ga at 1.81–1.84 Å, 1 Ba at 2.87 Å
O ×4 at 0.3550 0.3533 0.9842; neighbours 2 Ga at 1.82–1.84 Å, 2 Ba at 2.74–2.83 Å
O ×4 at 0.5664 0.1174 0.8894; neighbours 3 Ga at 1.83–1.98 Å, 1 Ba at 2.97 Å
O ×4 at 0.4221 0.1179 0.1223; neighbours 3 Ga at 1.81–1.98 Å
O ×2 at 0.1037 0.0000 0.5114; neighbours 2 Ga at 1.81 Å, 2 Ba at 2.62–3.35 Å
O ×2 at 0.9076 0.0000 0.4698; neighbours 2 Ga at 1.83 Å, 2 Ba at 2.64–3.17 Å
O ×4 at 0.5843 0.7528 0.4299; neighbours 3 Ga at 1.85–1.96 Å, 1 Ba at 3.63 Å
O ×4 at 0.4206 0.7497 0.5786; neighbours 3 Ga at 1.85–1.95 Å, 1 Ba at 3.61 Å
Volume 443.2 Å³ per formula unit, formation energy -7674 kJ/mol

* * *

Relaxed crystal structures (±0.03 eV per atom)

### Ba2GaBiTe5
Space group Pnma (No. 62), 36 atoms in the conventional cell
Cell: a = 13.585 Å, b = 9.581 Å, c = 9.815 Å
Ba ×8 at 0.3255 0.0074 0.1192
Ga ×4 at 0.1022 0.2500 0.3352
Bi ×4 at 0.0307 0.2500 0.9745
Te ×8 at 0.0631 0.0309 0.1815
Te ×4 at 0.2283 0.2500 0.8715
Te ×4 at 0.2885 0.2500 0.3906
Te ×4 at 0.4925 0.2500 0.9527
Volume 319.4 Å³ per formula unit, formation energy -10.06 eV per formula unit

### Ba2GdBiO6
Space group Pn-3 (No. 201), 40 atoms in the conventional cell, origin choice 2
Cell: a = 8.600 Å
Ba ×2 at 0.2500 0.2500 0.2500
Ba ×6 at 0.7500 0.7500 0.2500
Gd ×4 at 0.0000 0.0000 0.0000
Bi ×4 at 0.5000 0.5000 0.5000
O ×24 at 0.9829 0.0186 0.2595
Volume 159.0 Å³ per formula unit, formation energy -26.88 eV per formula unit
Same arrangement of atoms: Ba2LaSbO6, Ba2SmNbO6, Ba2TbNbO6, Ba2TbHfO6